K2RInCl6 (Fm-3m), R = Cu, Ag and Au (computed, machine-learned potential, ±0.03 eV/atom)

- K2CuInCl6: a 9.968 Å, volume per formula unit 247.6 Å³, R–Cl distance 2.49 Å, formation energy from the elements -1.593 eV/atom
- K2AgInCl6: a 10.270 Å, volume per formula unit 270.8 Å³, R–Cl distance 2.65 Å, formation energy from the elements -1.581 eV/atom
- K2AuInCl6: a 10.284 Å, volume per formula unit 271.9 Å³, R–Cl distance 2.65 Å, formation energy from the elements -1.396 eV/atom

---

K2RPdF6 (I4/mmm), R = Li, Na and Rb (±0.03 eV per atom)

| compound | a (Å) | c (Å) | energy of formation (eV per formula unit) |
| --- | --- | --- | --- |
| K2LiPdF6 | 5.631 | 8.222 | -24.42 |
| K2NaPdF6 | 5.816 | 8.654 | -24.06 |
| K2RbPdF6 | 6.320 | 9.414 | -22.97 |

---

K3Q (I4/mmm), Q = Pm, Sm, Tb and Dy (±5 kJ/mol per atom)

{"compound": "K3Pm", "a (Å)": "6.267", "c (Å)": "13.249", "volume per formula unit (Å³)": "260.2", "formation energy from the elements (kJ/mol)": "170"}
{"compound": "K3Sm", "a (Å)": "6.344", "c (Å)": "13.063", "volume per formula unit (Å³)": "262.9", "formation energy from the elements (kJ/mol)": "82"}
{"compound": "K3Tb", "a (Å)": "5.939", "c (Å)": "12.552", "volume per formula unit (Å³)": "221.4", "formation energy from the elements (kJ/mol)": "219"}
{"compound": "K3Dy", "a (Å)": "6.284", "c (Å)": "12.901", "volume per formula unit (Å³)": "254.7", "formation energy from the elements (kJ/mol)": "187"}